## Crystal structure (computed, machine-learned potential, ±5 kJ/mol per atom)

### Mg4Si7
Space group Pm (No. 6), 22 atoms in the conventional cell
Cell: a = 6.809 Å, b = 4.048 Å, c = 14.203 Å, β = 92.99 °
Mg ×1 at 0.9030 0.0000 0.0591; neighbours 11 Si at 2.93–3.11 Å, 1 Mg at 3.52 Å
Mg ×1 at 0.6147 0.0000 0.4891; neighbours 4 Si at 2.62–2.82 Å, 6 Mg at 3.06–3.22 Å
Mg ×1 at 0.8381 0.5000 0.6767; neighbours 8 Si at 2.81–3.13 Å, 1 Mg at 3.30 Å
Mg ×1 at 0.4222 0.5000 0.3444; neighbours 6 Si at 2.83–3.06 Å, 6 Mg at 3.12–3.48 Å
Mg ×1 at 0.3848 0.0000 0.1617; neighbours 10 Si at 2.74–3.05 Å, 3 Mg at 3.29–3.52 Å
Mg ×1 at 0.4333 0.5000 0.7943; neighbours 10 Si at 2.81–2.95 Å, 2 Mg at 3.20–3.30 Å
Mg ×1 at 0.3028 0.5000 0.5747; neighbours 8 Si at 2.78–2.96 Å, 5 Mg at 3.20–3.41 Å
Mg ×1 at 0.9153 0.5000 0.4224; neighbours 8 Si at 2.85–3.02 Å, 4 Mg at 3.06–3.48 Å
Si ×1 at 0.5593 0.5000 0.0289; neighbours 4 Si at 2.41–2.46 Å, 4 Mg at 3.05–3.11 Å
Si ×1 at 0.2135 0.5000 0.0568; neighbours 3 Si at 2.34–2.41 Å, 4 Mg at 2.74–2.93 Å
Si ×1 at 0.5237 0.0000 0.9312; neighbours 4 Si at 2.40–2.48 Å, 3 Mg at 2.85–3.08 Å
Si ×1 at 0.7425 0.0000 0.8041; neighbours 2 Si at 2.40 Å, 4 Mg at 2.81–2.92 Å
Si ×1 at 0.2283 0.0000 0.4432; neighbours 2 Si at 2.35–2.42 Å, 7 Mg at 2.68–2.94 Å
Si ×1 at 0.9859 0.0000 0.5616; neighbours 2 Si at 2.41 Å, 7 Mg at 2.68–2.96 Å
Si ×1 at 0.1733 0.0000 0.8742; neighbours 4 Si at 2.39–2.48 Å, 2 Mg at 2.95 Å
Si ×1 at 0.0745 0.5000 0.2040; neighbours 4 Si at 2.34–2.45 Å, 5 Mg at 3.01–3.07 Å
Si ×1 at 0.7002 0.0000 0.2969; neighbours 3 Si at 2.46–2.56 Å, 6 Mg at 2.80–3.02 Å
Si ×1 at 0.9972 0.5000 0.9193; neighbours 3 Si at 2.38–2.45 Å, 2 Mg at 2.93 Å
Si ×1 at 0.5220 0.0000 0.6660; neighbours 2 Si at 2.38–2.41 Å, 7 Mg at 2.62–2.95 Å
Si ×1 at 0.7142 0.5000 0.1874; neighbours 4 Si at 2.44–2.56 Å, 5 Mg at 3.03–3.06 Å
Si ×1 at 0.0611 0.0000 0.2942; neighbours 4 Si at 2.35–2.46 Å, 3 Mg at 2.93–2.97 Å
Si ×1 at 0.1866 0.0000 0.7062; neighbours 3 Si at 2.38–2.41 Å, 6 Mg at 2.87–3.13 Å
Volume 195.5 Å³ per formula unit, formation energy 158 kJ/mol

* * *

## Crystal structures (±0.05 eV/atom)

Li7Ni5V6O24
Space group P-1 (No. 2), 42 atoms in the conventional cell
Cell: a = 5.744 Å, b = 5.811 Å, c = 12.767 Å, α = 77.58 °, β = 77.12 °, γ = 89.12 °
Li ×2 at 0.3357 0.3291 0.8309; neighbours 6 O at 2.01–2.13 Å
Li ×2 at 0.8296 0.3295 0.8298; neighbours 6 O at 2.00–2.13 Å
Li ×2 at 0.1609 0.1704 0.6657; neighbours 6 O at 2.02–2.14 Å
Li ×1 at 0.0000 0.0000 0.5000; neighbours 6 O at 2.03–2.13 Å
V ×2 at 0.6177 0.8739 0.7536; neighbours 4 O at 1.69–1.78 Å
V ×2 at 0.7067 0.4582 0.5834; neighbours 4 O at 1.70–1.77 Å
V ×2 at 0.9658 0.2099 0.0813; neighbours 4 O at 1.65–1.82 Å
Ni ×2 at 0.1606 0.6637 0.6685; neighbours 6 O at 2.03–2.07 Å
Ni ×1 at 0.5000 0.0000 0.5000; neighbours 6 O at 2.05 Å
Ni ×1 at 0.5000 0.0000 0.0000; neighbours 6 O at 1.90–2.09 Å
Ni ×1 at 0.5000 0.5000 0.0000; neighbours 6 O at 2.02–2.04 Å
O ×2 at 0.5810 0.5982 0.8324; neighbours 1 V at 1.69 Å, 1 Ni at 2.04 Å, 2 Li at 2.10–2.13 Å
O ×2 at 0.5772 0.0731 0.8437; neighbours 1 V at 1.78 Å, 1 Ni at 1.90 Å, 2 Li at 2.02–2.05 Å
O ×2 at 0.9001 0.9096 0.6743; neighbours 1 V at 1.70 Å, 1 Ni at 2.05 Å, 2 Li at 2.12 Å
O ×2 at 0.4129 0.9139 0.6683; neighbours 1 V at 1.75 Å, 2 Ni at 2.05–2.07 Å, 1 Li at 2.06 Å
O ×2 at 0.4243 0.4200 0.6657; neighbours 1 V at 1.71 Å, 2 Li at 2.01–2.11 Å, 1 Ni at 2.06 Å
O ×2 at 0.9128 0.4196 0.6650; neighbours 1 V at 1.73 Å, 2 Li at 2.00 Å, 1 Ni at 2.04 Å
O ×2 at 0.7418 0.7374 0.5051; neighbours 1 V at 1.70 Å, 1 Ni at 2.05 Å, 2 Li at 2.08–2.13 Å
O ×2 at 0.7482 0.2497 0.4989; neighbours 1 V at 1.77 Å, 1 Li at 2.03 Å, 2 Ni at 2.03 Å
O ×2 at 0.9202 0.9406 0.1585; neighbours 1 V at 1.65 Å, 3 Li at 2.12–2.14 Å
O ×2 at 0.9208 0.4092 0.1632; neighbours 1 V at 1.70 Å, 1 Ni at 2.05 Å, 2 Li at 2.10–2.13 Å
O ×2 at 0.2717 0.2396 0.9990; neighbours 1 V at 1.82 Å, 2 Ni at 1.90–2.02 Å, 1 Li at 2.05 Å
O ×2 at 0.7540 0.2537 0.9994; neighbours 1 V at 1.76 Å, 2 Ni at 2.03–2.09 Å, 1 Li at 2.06 Å
Volume 405.4 Å³ per formula unit, formation energy -2.162 eV/atom

Sc5Rh15B
Space group P4/mmm (No. 123), 21 atoms in the conventional cell
Cell: a = 3.968 Å, c = 19.207 Å
Sc ×2 at 0.5000 0.5000 0.8954; neighbours 12 Rh at 2.76–2.82 Å, 6 Sc at 3.79–4.02 Å
Sc ×2 at 0.5000 0.5000 0.3021; neighbours 12 Rh at 2.73–2.81 Å, 6 Sc at 3.79–3.97 Å
Sc ×1 at 0.5000 0.5000 0.5000; neighbours 12 Rh at 2.74–2.81 Å, 6 Sc at 3.80–3.97 Å
B ×1 at 0.0000 0.0000 0.0000; neighbours 6 Rh at 1.98–2.07 Å
Rh ×2 at 0.0000 0.0000 0.8921; neighbours 1 B at 2.07 Å, 8 Rh at 2.71–2.87 Å, 4 Sc at 2.81 Å
Rh ×2 at 0.0000 0.0000 0.3037; neighbours 8 Rh at 2.73–2.75 Å, 4 Sc at 2.81 Å
Rh ×1 at 0.0000 0.0000 0.5000; neighbours 8 Rh at 2.74 Å, 4 Sc at 2.81 Å
Rh ×2 at 0.0000 0.5000 0.0000; neighbours 2 B at 1.98 Å, 8 Rh at 2.81–2.87 Å, 4 Sc at 2.82 Å
Rh ×4 at 0.0000 0.5000 0.2042; neighbours 8 Rh at 2.71–2.81 Å, 4 Sc at 2.73–2.76 Å
Rh ×4 at 0.0000 0.5000 0.4016; neighbours 8 Rh at 2.73–2.81 Å, 4 Sc at 2.74 Å
Volume 302.4 Å³ per formula unit, formation energy -0.627 eV/atom

CuPr2O4
Space group I4/mmm (No. 139), 14 atoms in the conventional cell
Cell: a = 3.742 Å, c = 12.769 Å
Pr ×4 at 0.5000 0.5000 0.8617; neighbours 9 O at 2.25–2.71 Å
Cu ×2 at 0.5000 0.5000 0.5000; neighbours 6 O at 1.87–2.37 Å
O ×4 at 0.5000 0.5000 0.6855; neighbours 5 Pr at 2.25–2.71 Å, 1 Cu at 2.37 Å
O ×4 at 0.5000 0.0000 0.0000; neighbours 2 Cu at 1.87 Å, 4 Pr at 2.57 Å
Volume 89.4 Å³ per formula unit, formation energy -2.867 eV/atom